## Crystal structures (calculated, machine-learned potential, ±0.03 eV/atom)

K2LiNd4Nb2O12
Space group Cm (No. 8), 42 atoms in the conventional cell
Cell: a = 12.484 Å, b = 5.672 Å, c = 8.720 Å, β = 104.92 °
K ×2 at 0.1138 0.0000 0.4771
K ×2 at 0.3665 0.5000 0.4877
Li ×2 at 0.4590 0.5000 0.8029
Nd ×2 at 0.1585 0.0000 0.9522
Nd ×2 at 0.0805 0.5000 0.1918
Nd ×2 at 0.4042 0.0000 0.7972
Nd ×2 at 0.3685 0.5000 0.0761
Nb ×2 at 0.1475 0.5000 0.6995
Nb ×2 at 0.3432 0.0000 0.2960
O ×4 at 0.2631 0.2732 0.8255
O ×4 at 0.4527 0.2372 0.2906
O ×4 at 0.4991 0.2630 0.9876
O ×4 at 0.0414 0.2562 0.7074
O ×4 at 0.2326 0.2422 0.1812
O ×2 at 0.1635 0.5000 0.4983
O ×2 at 0.3258 0.0000 0.5009
Volume 298.3 Å³ per formula unit, formation energy -3.062 eV/atom

K2LiNd4Nb2O12
Space group P1 (No. 1), 21 atoms in the conventional cell
Cell: a = 5.757 Å, b = 6.764 Å, c = 8.871 Å, α = 105.22 °, β = 93.58 °, γ = 109.19 °
K ×1 at 0.0959 0.2337 0.4931
K ×1 at 0.8886 0.7599 0.5147
Li ×1 at 0.7273 0.3242 0.0395
Nd ×1 at 0.1644 0.2736 0.9167
Nd ×1 at 0.5013 0.1306 0.2290
Nd ×1 at 0.4112 0.8300 0.7942
Nd ×1 at 0.8668 0.7772 0.0804
Nb ×1 at 0.6738 0.3236 0.7007
Nb ×1 at 0.3351 0.6570 0.2899
O ×1 at 0.0153 0.5186 0.7830
O ×1 at 0.1857 0.8996 0.3015
O ×1 at 0.2091 0.9810 0.9905
O ×1 at 0.7847 0.0908 0.7200
O ×1 at 0.6624 0.8843 0.2899
O ×1 at 0.7146 0.0379 0.0187
O ×1 at 0.3404 0.1119 0.7113
O ×1 at 0.0441 0.5036 0.1118
O ×1 at 0.6484 0.3413 0.4987
O ×1 at 0.3245 0.6401 0.4934
O ×1 at 0.5055 0.4478 0.1505
O ×1 at 0.5574 0.5389 0.8437
Volume 310.6 Å³ per formula unit, formation energy -3.038 eV/atom

K3Li2Nb5O15
Space group P1 (No. 1), 50 atoms in the conventional cell
Cell: a = 4.035 Å, b = 12.569 Å, c = 12.569 Å, α = 89.92 °, β = 89.92 °, γ = 89.90 °
K ×1 at 0.4958 0.5006 0.4973
K ×1 at 0.4961 0.9998 0.9979
K ×1 at 0.4790 0.3220 0.1667
K ×1 at 0.4964 0.6627 0.8201
K ×1 at 0.4938 0.8359 0.3200
K ×1 at 0.4938 0.1776 0.6669
Li ×1 at 0.4170 0.1273 0.3711
Li ×1 at 0.4218 0.8779 0.6192
Li ×1 at 0.4562 0.6172 0.1192
Li ×1 at 0.4580 0.3710 0.8724
Nb ×1 at 0.9680 0.4935 0.9991
Nb ×1 at 0.9732 0.0061 0.4994
Nb ×1 at 0.9650 0.2944 0.4186
Nb ×1 at 0.9699 0.7096 0.5699
Nb ×1 at 0.0428 0.7911 0.0703
Nb ×1 at 0.9699 0.2049 0.9195
Nb ×1 at 0.9665 0.5806 0.2879
Nb ×1 at 0.0370 0.4276 0.7027
Nb ×1 at 0.9685 0.9198 0.7877
Nb ×1 at 0.9668 0.0725 0.2038
O ×1 at 0.0271 0.5037 0.1572
O ×1 at 0.0113 0.4981 0.8492
O ×1 at 0.0362 0.0037 0.3489
O ×1 at 0.0386 0.9970 0.6567
O ×1 at 0.0392 0.8468 0.5068
O ×1 at 0.0315 0.1557 0.5018
O ×1 at 0.0132 0.6535 0.0077
O ×1 at 0.0211 0.3443 0.0026
O ×1 at 0.5053 0.4992 0.0035
O ×1 at 0.5162 0.0003 0.5030
O ×1 at 0.0220 0.2108 0.2913
O ×1 at 0.0258 0.7876 0.7144
O ×1 at 0.0112 0.7133 0.2157
O ×1 at 0.0162 0.2901 0.7924
O ×1 at 0.0081 0.4317 0.3617
O ×1 at 0.0143 0.5692 0.6448
O ×1 at 0.9989 0.9315 0.1452
O ×1 at 0.0097 0.0684 0.8608
O ×1 at 0.0107 0.6393 0.4352
O ×1 at 0.0037 0.3589 0.5708
O ×1 at 0.0129 0.8614 0.9347
O ×1 at 0.0118 0.1409 0.0706
O ×1 at 0.5093 0.2844 0.4224
O ×1 at 0.5161 0.7155 0.5811
O ×1 at 0.5034 0.7858 0.0816
O ×1 at 0.5110 0.2155 0.9230
O ×1 at 0.5100 0.5804 0.2868
O ×1 at 0.5042 0.4215 0.7172
O ×1 at 0.5148 0.9196 0.7864
O ×1 at 0.5109 0.0798 0.2173
Volume 318.7 Å³ per formula unit, formation energy -2.741 eV/atom

K2LiNb6P3O24
Space group P2_1 (No. 4), 72 atoms in the conventional cell
Cell: a = 8.401 Å, b = 13.213 Å, c = 10.292 Å, β = 113.18 °
K ×2 at 0.3906 0.8056 0.5902
K ×2 at 0.1367 0.3442 0.8387
Li ×2 at 0.5887 0.0002 0.3415
Nb ×2 at 0.9583 0.5961 0.9888
Nb ×2 at 0.8397 0.3398 0.0495
Nb ×2 at 0.9747 0.0974 0.5042
Nb ×2 at 0.6385 0.5588 0.1505
Nb ×2 at 0.8512 0.8419 0.5658
Nb ×2 at 0.6575 0.0635 0.6600
P ×2 at 0.7256 0.1129 0.1404
P ×2 at 0.4962 0.2764 0.7484
P ×2 at 0.7238 0.6132 0.6353
O ×2 at 0.9677 0.2363 0.0064
O ×2 at 0.9354 0.4456 0.9873
O ×2 at 0.8398 0.0733 0.8305
O ×2 at 0.7708 0.6017 0.7947
O ×2 at 0.8712 0.0627 0.1106
O ×2 at 0.8017 0.6226 0.0643
O ×2 at 0.9790 0.7386 0.5169
O ×2 at 0.6399 0.3395 0.8586
O ×2 at 0.9272 0.9480 0.4881
O ×2 at 0.8549 0.5804 0.3229
O ×2 at 0.7167 0.2266 0.1144
O ×2 at 0.6933 0.4313 0.1170
O ×2 at 0.4835 0.0269 0.7373
O ×2 at 0.7484 0.0908 0.2929
O ×2 at 0.8646 0.5644 0.5979
O ×2 at 0.5533 0.0642 0.0416
O ×2 at 0.7862 0.1240 0.5553
O ×2 at 0.4072 0.2126 0.8237
O ×2 at 0.6361 0.8508 0.3515
O ×2 at 0.7051 0.7262 0.5999
O ×2 at 0.6811 0.9321 0.6074
O ×2 at 0.5494 0.5609 0.5589
O ×2 at 0.4241 0.7121 0.3338
O ×2 at 0.9976 0.8489 0.7535
Volume 525.1 Å³ per formula unit, formation energy -2.754 eV/atom

KLiNiO2
Space group P-1 (No. 2), 10 atoms in the conventional cell
Cell: a = 3.298 Å, b = 5.495 Å, c = 7.341 Å, α = 95.89 °, β = 102.26 °, γ = 103.94 °
K ×2 at 0.5537 0.6938 0.3712
Li ×2 at 0.7324 0.3766 0.0586
Ni ×2 at 0.8189 0.9038 0.8190
O ×2 at 0.1312 0.2558 0.9440
O ×2 at 0.7913 0.2389 0.3074
Volume 62.3 Å³ per formula unit, formation energy -1.476 eV/atom

K2Li2NiO4
Space group P2_1/c (No. 14), 36 atoms in the conventional cell
Cell: a = 5.492 Å, b = 8.947 Å, c = 11.064 Å, β = 114.87 °
K ×4 at 0.1986 0.4901 0.8531
K ×4 at 0.6926 0.2659 0.3397
Li ×4 at 0.1096 0.2334 0.6772
Li ×4 at 0.1498 0.9733 0.9405
Ni ×4 at 0.3746 0.2126 0.0372
O ×4 at 0.2052 0.1640 0.8627
O ×4 at 0.2746 0.7768 0.9157
O ×4 at 0.7811 0.5867 0.3884
O ×4 at 0.6918 0.8811 0.3984
Volume 123.3 Å³ per formula unit, formation energy -1.441 eV/atom

K2Li3NiO4
Space group P2_1/c (No. 14), 40 atoms in the conventional cell
Cell: a = 5.484 Å, b = 8.666 Å, c = 10.864 Å, β = 111.55 °
K ×4 at 0.7220 0.2274 0.6076
K ×4 at 0.7020 0.4921 0.8602
Li ×4 at 0.9054 0.9708 0.7998
Li ×4 at 0.6232 0.7361 0.6989
Li ×4 at 0.3685 0.5061 0.5676
Ni ×4 at 0.8997 0.7159 0.5618
O ×4 at 0.7794 0.8943 0.6141
O ×4 at 0.7414 0.5517 0.6229
O ×4 at 0.7651 0.8099 0.8800
O ×4 at 0.7470 0.1750 0.8552
Volume 120.1 Å³ per formula unit, formation energy -1.671 eV/atom

KLi2O3
Space group P2_1/m (No. 11), 12 atoms in the conventional cell
Cell: a = 5.648 Å, b = 5.006 Å, c = 5.922 Å, β = 113.91 °
K ×2 at 0.4630 0.2500 0.2781
Li ×4 at 0.9754 0.5054 0.3092
O ×2 at 0.8381 0.7500 0.4601
O ×2 at 0.1615 0.7500 0.1699
O ×2 at 0.7825 0.2500 0.0274
Volume 76.5 Å³ per formula unit, formation energy -1.354 eV/atom